# Relaxed crystal structures (computed, ±5 kJ/mol per atom)

Na2ZrH6Si6O18
Space group Pbcm (No. 57), 132 atoms in the conventional cell
Cell: a = 7.097 Å, b = 14.673 Å, c = 14.557 Å
Na ×4 at 0.4388 0.2691 0.7500
Na ×4 at 0.9971 0.2500 0.5000
Zr ×4 at 0.4961 0.2500 0.5000
Si ×8 at 0.7724 0.1140 0.6461
Si ×8 at 0.5076 0.4524 0.6413
Si ×8 at 0.2196 0.1074 0.6442
H ×8 at 0.9013 0.4268 0.5861
H ×8 at 0.0657 0.3360 0.8034
H ×8 at 0.1175 0.4285 0.5836
O ×8 at 0.9953 0.0949 0.6412
O ×4 at 0.7142 0.1447 0.7500
O ×8 at 0.7107 0.1907 0.5761
O ×8 at 0.6775 0.0153 0.6244
O ×4 at 0.5253 0.4296 0.7500
O ×8 at 0.4902 0.3586 0.5894
O ×8 at 0.3052 0.0093 0.6106
O ×4 at 0.2892 0.1220 0.7500
O ×8 at 0.2901 0.1897 0.5827
O ×8 at 0.0108 0.3875 0.5829
O ×4 at 0.1213 0.3071 0.7500
Volume 379.0 Å³ per formula unit, formation energy -8302 kJ/mol

---

MnCoTe
Space group F-43m (No. 216), 12 atoms in the conventional cell
Cell: a = 5.873 Å
Mn ×4 at 0.0000 0.0000 0.0000
Co ×4 at 0.7500 0.7500 0.2500
Te ×4 at 0.0000 0.5000 0.0000
Volume 50.6 Å³ per formula unit, formation energy -67 kJ/mol
Same arrangement of atoms: NbPtGa, CaHfZn, VPdSn, ZrPdSn

---

Fe2O5
Space group P-1 (No. 2), 14 atoms in the conventional cell
Cell: a = 4.732 Å, b = 5.770 Å, c = 5.998 Å, α = 102.66 °, β = 111.33 °, γ = 90.83 °
Fe ×2 at 0.3501 0.3012 0.2939
Fe ×2 at 0.0349 0.2007 0.7007
O ×2 at 0.7319 0.3900 0.5557
O ×2 at 0.1920 0.1087 0.4411
O ×2 at 0.9561 0.7463 0.9818
O ×2 at 0.4318 0.4857 0.8819
O ×2 at 0.5523 0.0223 0.1192
Volume 74.0 Å³ per formula unit, formation energy -666 kJ/mol


# Relaxed crystal structures (±0.05 eV/atom)

### Li11Ni2O8
Space group C2 (No. 5), 84 atoms in the conventional cell
Cell: a = 9.036 Å, b = 9.229 Å, c = 9.146 Å, β = 90.05 °
Li ×4 at 0.2020 0.2554 0.5026; neighbours 4 O at 1.91–2.15 Å
Li ×4 at 0.2094 0.2436 0.9969; neighbours 4 O at 1.93–2.10 Å
Li ×2 at 0.0000 0.0302 0.5000; neighbours 4 O at 1.99–2.05 Å
Li ×4 at 0.2291 0.5051 0.5328; neighbours 4 O at 1.83–2.15 Å
Li ×4 at 0.2519 0.4976 0.7804; neighbours 4 O at 1.87–1.95 Å
Li ×4 at 0.2715 0.4935 0.0321; neighbours 4 O at 1.81–2.17 Å
Li ×4 at 0.2474 0.5016 0.2805; neighbours 4 O at 1.85–1.93 Å
Li ×2 at 0.0000 0.4720 0.0000; neighbours 4 O at 2.01–2.04 Å
Li ×4 at 0.2188 0.7503 0.7491; neighbours 4 O at 1.96–2.02 Å
Li ×4 at 0.0017 0.5221 0.7299; neighbours 4 O at 1.92–2.13 Å
Li ×4 at 0.2193 0.7493 0.2512; neighbours 4 O at 1.88–1.94 Å
Li ×4 at 0.0036 0.9765 0.7672; neighbours 4 O at 1.94–2.12 Å
Ni ×4 at 0.0007 0.2495 0.7556; neighbours 4 O at 1.93–1.98 Å
Ni ×2 at 0.0000 0.7487 0.5000; neighbours 4 O at 1.84–1.90 Å
Ni ×2 at 0.0000 0.7515 0.0000; neighbours 4 O at 1.84–1.90 Å
O ×4 at 0.3732 0.3774 0.3964; neighbours 1 Ni at 1.90 Å, 6 Li at 1.93–2.15 Å
O ×4 at 0.8708 0.8655 0.8944; neighbours 1 Ni at 1.84 Å, 5 Li at 1.89–2.07 Å
O ×4 at 0.1382 0.3821 0.1461; neighbours 6 Li at 1.90–2.13 Å, 1 Ni at 1.97 Å
O ×4 at 0.3656 0.6191 0.6478; neighbours 6 Li at 1.93–2.12 Å, 1 Ni at 1.98 Å
O ×4 at 0.3575 0.6188 0.1583; neighbours 5 Li at 1.81–1.94 Å, 1 Ni at 1.93 Å
O ×4 at 0.1383 0.3787 0.6586; neighbours 5 Li at 1.83–1.94 Å, 1 Ni at 1.94 Å
O ×4 at 0.1261 0.6229 0.8952; neighbours 1 Ni at 1.90 Å, 6 Li at 1.93–2.17 Å
O ×4 at 0.1300 0.6338 0.3963; neighbours 1 Ni at 1.84 Å, 5 Li at 1.88–2.10 Å
Volume 190.7 Å³ per formula unit, formation energy -1.828 eV/atom

### YNi2B2
Space group I4/mmm (No. 139), 10 atoms in the conventional cell
Cell: a = 3.569 Å, c = 8.885 Å
Y ×2 at 0.5000 0.5000 0.5000; neighbours 8 B at 2.70 Å, 8 Ni at 2.85 Å, 4 Y at 3.57 Å
Ni ×4 at 0.0000 0.5000 0.2500; neighbours 4 B at 2.18 Å, 4 Ni at 2.52 Å, 4 Y at 2.85 Å
B ×4 at 0.0000 0.0000 0.3910; neighbours 1 B at 1.94 Å, 4 Ni at 2.18 Å, 4 Y at 2.70 Å
Volume 56.6 Å³ per formula unit, formation energy -0.466 eV/atom

### NaP
Space group P2_12_12_1 (No. 19), 16 atoms in the conventional cell
Cell: a = 5.568 Å, b = 5.991 Å, c = 10.032 Å
Na ×4 at 0.8446 0.3286 0.7175; neighbours 5 P at 2.85–2.97 Å, 8 Na at 3.24–3.88 Å
Na ×4 at 0.1160 0.6140 0.4184; neighbours 6 P at 2.89–3.05 Å, 8 Na at 3.24–3.88 Å
P ×4 at 0.6152 0.4448 0.4658; neighbours 2 P at 2.22–2.25 Å, 6 Na at 2.85–3.01 Å
P ×4 at 0.3474 0.3228 0.6177; neighbours 2 P at 2.22–2.25 Å, 5 Na at 2.94–3.05 Å
Volume 41.8 Å³ per formula unit, formation energy -0.456 eV/atom